Crystal structures (calculated, ±0.03 eV per atom)

Fe4Nb2O9
Space group C2/c (No. 15), 60 atoms in the conventional cell
Cell: a = 8.937 Å, b = 5.216 Å, c = 14.164 Å, β = 90.71 °
Nb ×8 at 0.4986 0.4969 0.1427
Fe ×8 at 0.6687 0.9967 0.0143
Fe ×8 at 0.6627 0.0081 0.3088
O ×8 at 0.1726 0.1454 0.0883
O ×8 at 0.3407 0.6799 0.0840
O ×8 at 0.4877 0.1748 0.0818
O ×8 at 0.1424 0.8682 0.2501
O ×4 at 0.5000 0.7995 0.2500
Volume 165.1 Å³ per formula unit, formation energy -31.71 eV per formula unit

Fe5NbP6O24
Space group R3 (No. 146), 108 atoms in the conventional cell
Cell: a = 8.570 Å, c = 20.554 Å
Nb ×3 at 0.3333 0.6667 0.8101
Fe ×3 at 0.3333 0.6667 0.6635
Fe ×3 at 0.3333 0.6667 0.3100
Fe ×3 at 0.3333 0.6667 0.1657
Fe ×3 at 0.3333 0.6667 0.5211
Fe ×3 at 0.3333 0.6667 0.0236
P ×9 at 0.0006 0.2990 0.2526
P ×9 at 0.3769 0.3372 0.0828
O ×9 at 0.1337 0.4738 0.9782
O ×9 at 0.8338 0.3192 0.2572
O ×9 at 0.3227 0.8499 0.8581
O ×9 at 0.1694 0.4808 0.2404
O ×9 at 0.1313 0.6529 0.4770
O ×9 at 0.1801 0.1695 0.0768
O ×9 at 0.3541 0.5025 0.0911
O ×9 at 0.3329 0.4695 0.3546
Volume 435.7 Å³ per formula unit, formation energy -83.08 eV per formula unit

FeNb3P6O24
Space group R3 (No. 146), 102 atoms in the conventional cell
Cell: a = 8.590 Å, c = 22.050 Å
Nb ×3 at 0.0000 0.0000 0.1416
Nb ×3 at 0.3333 0.6667 0.0254
Nb ×3 at 0.3333 0.6667 0.3061
Fe ×3 at 0.6667 0.3333 0.1912
P ×9 at 0.3903 0.0535 0.0851
P ×9 at 0.7180 0.0046 0.2490
O ×9 at 0.1871 0.1795 0.3064
O ×9 at 0.2101 0.0506 0.0942
O ×9 at 0.3397 0.8567 0.0740
O ×9 at 0.5115 0.1237 0.1385
O ×9 at 0.7974 0.9542 0.1950
O ×9 at 0.7227 0.1786 0.2416
O ×9 at 0.5245 0.8452 0.2571
O ×9 at 0.6857 0.5266 0.0266
Volume 469.7 Å³ per formula unit, formation energy -87.64 eV per formula unit

Fe3NbP6O24
Space group R3 (No. 146), 102 atoms in the conventional cell
Cell: a = 8.181 Å, c = 21.560 Å
Nb ×3 at 0.6667 0.3333 0.4687
Fe ×3 at 0.3333 0.6667 0.5243
Fe ×3 at 0.0000 0.0000 0.6423
Fe ×3 at 0.0000 0.0000 0.3514
P ×9 at 0.3922 0.0452 0.5844
P ×9 at 0.3171 0.3796 0.4142
O ×9 at 0.4759 0.8833 0.3646
O ×9 at 0.3177 0.8312 0.5817
O ×9 at 0.2357 0.0852 0.5955
O ×9 at 0.4929 0.1304 0.5236
O ×9 at 0.2975 0.4598 0.4775
O ×9 at 0.4471 0.2951 0.4243
O ×9 at 0.1152 0.2160 0.4018
O ×9 at 0.8834 0.4296 0.6368
Volume 416.5 Å³ per formula unit, formation energy -69.98 eV per formula unit

Fe7NbP12O48
Space group P1 (No. 1), 68 atoms in the conventional cell
Cell: a = 8.443 Å, b = 8.499 Å, c = 11.686 Å, α = 90.77 °, β = 91.52 °, γ = 91.60 °
Nb: neighbours 6 O at 1.88–2.01 Å
Fe: neighbours 6 O at 1.81–2.38 Å
P: neighbours 4 O at 1.49–1.70 Å
O: neighbours 1 P at 1.49–1.70 Å, 0 to 1 Fe at 1.81–2.38 Å, 0 to 1 O at 1.47 Å, 0 to 1 Nb at 1.88–2.01 Å
Volume 837.8 Å³ per formula unit, formation energy -131.86 eV per formula unit

Fe2Ti3NbP6O24
Space group R3 (No. 146), 108 atoms in the conventional cell
Cell: a = 8.652 Å, c = 20.526 Å
Ti ×3 at 0.6667 0.3333 0.4755
Ti ×3 at 0.6667 0.3333 0.6886
Ti ×3 at 0.6667 0.3333 0.9771
Nb ×3 at 0.6667 0.3333 0.1907
Fe ×3 at 0.6667 0.3333 0.3357
Fe ×3 at 0.6667 0.3333 0.8349
P ×9 at 0.9957 0.6991 0.7490
P ×9 at 0.6244 0.6646 0.9160
O ×9 at 0.6737 0.5234 0.6430
O ×9 at 0.1618 0.6800 0.7425
O ×9 at 0.9984 0.7981 0.8117
O ×9 at 0.8298 0.5110 0.7564
O ×9 at 0.5366 0.6773 0.8549
O ×9 at 0.8115 0.8321 0.9259
O ×9 at 0.6475 0.5011 0.9102
O ×9 at 0.8714 0.5240 0.0230
Volume 443.6 Å³ per formula unit, formation energy -94.24 eV per formula unit

SrFeNbO6
Space group Cm (No. 8), 18 atoms in the conventional cell
Cell: a = 9.295 Å, b = 5.394 Å, c = 5.453 Å, β = 125.53 °
Sr ×2 at 0.7491 0.0000 0.2388
Nb ×2 at 0.9975 0.0000 0.9700
Fe ×2 at 0.4993 0.0000 0.4830
O ×4 at 0.9953 0.7432 0.7426
O ×2 at 0.2449 0.5000 0.7634
O ×4 at 0.5064 0.7594 0.2763
O ×2 at 0.7560 0.5000 0.2572
Volume 111.3 Å³ per formula unit, formation energy -19.73 eV per formula unit

Zn2FeNb2O8
Space group C2/c (No. 15), 52 atoms in the conventional cell
Cell: a = 19.001 Å, b = 5.882 Å, c = 5.198 Å, β = 90.26 °
Nb ×8 at 0.6153 0.3381 0.2579
Zn ×8 at 0.7794 0.3454 0.2387
Fe ×4 at 0.5000 0.8492 0.2500
O ×8 at 0.5692 0.3860 0.9230
O ×8 at 0.5595 0.1242 0.4046
O ×8 at 0.6802 0.3996 0.5554
O ×8 at 0.6929 0.8555 0.6302
Volume 145.2 Å³ per formula unit, formation energy -30.46 eV per formula unit